Crystal structures (calculated, ±0.05 eV per atom)

### Rb2NaAl2P3O12
Space group P2_1/c (No. 14), 80 atoms in the conventional cell
Cell: a = 4.823 Å, b = 8.128 Å, c = 28.194 Å, β = 90.66 °
Rb ×4 at 0.7373 0.4816 0.3294
Rb ×4 at 0.7225 0.1436 0.4524
Na ×4 at 0.7810 0.5516 0.5465
Al ×4 at 0.7307 0.0308 0.2924
Al ×4 at 0.8141 0.1844 0.6040
P ×4 at 0.7587 0.8350 0.6433
P ×4 at 0.6965 0.6922 0.4522
P ×4 at 0.2250 0.7161 0.7916
O ×4 at 0.8484 0.7508 0.4067
O ×4 at 0.7562 0.3773 0.7354
O ×4 at 0.4154 0.5872 0.7712
O ×4 at 0.7826 0.7080 0.9950
O ×4 at 0.2323 0.1709 0.8811
O ×4 at 0.0769 0.3407 0.2063
O ×4 at 0.2668 0.4912 0.5413
O ×4 at 0.4641 0.6295 0.1613
O ×4 at 0.3819 0.7275 0.4416
O ×4 at 0.3133 0.7394 0.3431
O ×4 at 0.0323 0.3494 0.8163
O ×4 at 0.1845 0.4710 0.8952
Volume 276.3 Å³ per formula unit, formation energy -57.24 eV per formula unit

---

### LiTiSi4O10
Space group P2/c (No. 13), 32 atoms in the conventional cell
Cell: a = 7.896 Å, b = 5.236 Å, c = 11.425 Å, β = 110.94 °
Li ×2 at 0.5000 0.2444 0.2500
Ti ×2 at 0.5000 0.7442 0.2500
Si ×4 at 0.2029 0.4652 0.0025
Si ×4 at 0.7970 0.0380 0.1501
O ×2 at 0.0000 0.5000 0.0000
O ×4 at 0.3463 0.4944 0.1428
O ×4 at 0.6528 0.9936 0.2177
O ×4 at 0.7734 0.8173 0.0463
O ×4 at 0.7577 0.3172 0.0853
O ×2 at 0.0000 0.0276 0.2500
Volume 220.6 Å³ per formula unit, formation energy -48.88 eV per formula unit

---

### LiTm4Ge4
Space group Pnma (No. 62), 36 atoms in the conventional cell
Cell: a = 6.982 Å, b = 14.464 Å, c = 7.554 Å
Li ×4 at 0.1621 0.7500 0.0230
Tm ×8 at 0.3311 0.8719 0.6753
Tm ×8 at 0.0109 0.4032 0.6861
Ge ×4 at 0.0192 0.7500 0.5876
Ge ×4 at 0.2875 0.7500 0.3624
Ge ×8 at 0.1702 0.9642 0.9649
Volume 190.7 Å³ per formula unit, formation energy -8.09 eV per formula unit

---

### CeEr3
Space group P6_3/mmc (No. 194), 8 atoms in the conventional cell
Cell: a = 7.128 Å, c = 5.654 Å
Ce ×2 at 0.6667 0.3333 0.2500
Er ×6 at 0.3304 0.1652 0.7500
Volume 124.4 Å³ per formula unit, formation energy 0.11 eV per formula unit

---

Crystal structures (±0.05 eV/atom)

Na4Mn2C4PO16
Space group C2/c (No. 15), 108 atoms in the conventional cell
Cell: a = 13.401 Å, b = 13.344 Å, c = 9.745 Å, β = 132.96 °
Na ×8; neighbours 8 O at 2.27–2.96 Å
Na ×8; neighbours 7 O at 2.24–2.96 Å
Mn ×4; neighbours 6 O at 1.90–2.16 Å
Mn ×4; neighbours 6 O at 1.91–2.18 Å
P ×4; neighbours 4 O at 1.51–1.56 Å
C ×8; neighbours 3 O at 1.26–1.30 Å
C ×8; neighbours 3 O at 1.27–1.29 Å
O ×8; neighbours 1 C at 1.30 Å, 1 Mn at 1.96 Å, 1 Na at 2.39 Å
O ×8; neighbours 1 P at 1.51 Å, 3 Na at 2.24–2.45 Å
O ×8; neighbours 1 C at 1.29 Å, 1 Mn at 1.90 Å, 1 Na at 2.30 Å
O ×8; neighbours 1 C at 1.28 Å, 1 Mn at 1.91 Å, 1 Na at 2.96 Å
O ×8; neighbours 1 C at 1.26 Å, 1 Mn at 2.18 Å, 2 Na at 2.74–2.87 Å
O ×8; neighbours 1 P at 1.56 Å, 3 Na at 2.37–2.84 Å
O ×8; neighbours 1 C at 1.27 Å, 1 Mn at 2.16 Å, 2 Na at 2.27–2.51 Å
O ×8; neighbours 1 C at 1.29 Å, 1 Mn at 1.93 Å, 2 Na at 2.75–2.96 Å
Volume 318.8 Å³ per formula unit, formation energy -1.846 eV/atom

---

Zn2Zr2N3
Space group R-3m (No. 166), 21 atoms in the conventional cell
Cell: a = 3.194 Å, c = 29.257 Å
Zr ×6; neighbours 6 N at 2.21–2.29 Å
Zn ×6; neighbours 3 N at 2.26 Å
N ×6; neighbours 3 Zr at 2.21 Å, 3 Zn at 2.26 Å
N ×3; neighbours 6 Zr at 2.29 Å
Volume 86.2 Å³ per formula unit, formation energy -1.039 eV/atom

---

CeSe2
Space group P-1 (No. 2), 18 atoms in the conventional cell
Cell: a = 5.535 Å, b = 9.794 Å, c = 9.852 Å, α = 103.87 °, β = 102.08 °, γ = 95.11 °
Ce ×2; neighbours 7 Se at 2.91–3.20 Å
Ce ×2; neighbours 9 Se at 2.89–4.04 Å
Ce ×2; neighbours 9 Se at 2.95–4.04 Å
Se ×2; neighbours 1 Se at 2.39 Å, 4 Ce at 2.96–4.04 Å
Se ×2; neighbours 1 Se at 2.37 Å, 3 Ce at 2.97–3.02 Å
Se ×2; neighbours 5 Ce at 2.94–3.71 Å
Se ×2; neighbours 5 Ce at 2.91–3.62 Å
Se ×2; neighbours 4 Ce at 2.89–3.05 Å
Se ×2; neighbours 1 Se at 2.38 Å, 4 Ce at 3.07–4.04 Å
Volume 83.6 Å³ per formula unit, formation energy -1.805 eV/atom